Relaxed crystal structures (calculated, from a machine-learned potential, ±4 kJ/mol per atom)

### SrMoO3
Space group C2/m (No. 12), 20 atoms in the conventional cell
Cell: a = 7.913 Å, b = 7.906 Å, c = 5.593 Å, β = 134.86 °
Sr ×4 at 0.2495 0.5000 0.9996; neighbours 12 O at 2.64–2.97 Å
Mo ×4 at 0.2500 0.2500 0.5000; neighbours 6 O at 1.98 Å
O ×4 at 0.2201 0.0000 0.4786; neighbours 2 Mo at 1.98 Å, 4 Sr at 2.64–2.97 Å
O ×4 at 0.0000 0.2610 0.0000; neighbours 2 Mo at 1.98 Å, 4 Sr at 2.73–2.86 Å
O ×4 at 0.5000 0.2307 0.5000; neighbours 2 Mo at 1.98 Å, 4 Sr at 2.69–2.91 Å
Volume 62.0 Å³ per formula unit, formation energy -1265 kJ/mol

### SrMoO4
Space group I4_1/a (No. 88), 24 atoms in the conventional cell, origin choice 2
Cell: a = 5.379 Å, c = 11.934 Å
Sr ×4 at 0.0000 0.7500 0.3750; neighbours 8 O at 2.56–2.60 Å
Mo ×4 at 0.5000 0.2500 0.3750; neighbours 4 O at 1.77 Å
O ×16 at 0.7626 0.1120 0.0432; neighbours 1 Mo at 1.77 Å, 2 Sr at 2.56–2.60 Å
Volume 86.3 Å³ per formula unit, formation energy -1571 kJ/mol
Same arrangement of atoms: LiAlH4, SmVO4, EuVO4, BiWO4

### SrMoO3
Space group Pm-3m (No. 221), 5 atoms in the conventional cell
Cell: a = 3.961 Å
Sr ×1 at 0.0000 0.0000 0.0000; neighbours 12 O at 2.80 Å
Mo ×1 at 0.5000 0.5000 0.5000; neighbours 6 O at 1.98 Å
O ×3 at 0.0000 0.5000 0.5000; neighbours 2 Mo at 1.98 Å, 4 Sr at 2.80 Å
Volume 62.1 Å³ per formula unit, formation energy -1264 kJ/mol
Same arrangement of atoms: NaAlO3, DyAlO3, TlTcO3, BeThO3

### Sr3MoO6
Space group Fm-3m (No. 225), 40 atoms in the conventional cell
Cell: a = 8.439 Å
Sr ×8 at 0.7500 0.7500 0.7500; neighbours 12 O at 2.99 Å
Sr ×4 at 0.0000 0.5000 0.5000; neighbours 6 O at 2.32 Å
Mo ×4 at 0.0000 0.0000 0.5000; neighbours 6 O at 1.90 Å
O ×24 at 0.7250 0.0000 0.0000; neighbours 1 Mo at 1.90 Å, 5 Sr at 2.32–2.99 Å
Volume 150.3 Å³ per formula unit, formation energy -2625 kJ/mol
Same arrangement of atoms: Cs3ScF6, Na3AlCl6, Rb3PrCl6, K3RhF6

### SrUMo4O16
Space group P2/c (No. 13), 44 atoms in the conventional cell
Cell: a = 8.428 Å, b = 6.748 Å, c = 14.141 Å, β = 125.86 °
Sr ×2 at 0.0000 0.3029 0.7500; neighbours 7 O at 2.42–2.53 Å
U ×2 at 0.5000 0.3015 0.7500; neighbours 7 O at 1.79–2.40 Å
Mo ×4 at 0.7972 0.8350 0.5945; neighbours 6 O at 1.71–2.50 Å
Mo ×4 at 0.7040 0.8370 0.9046; neighbours 6 O at 1.71–2.53 Å
O ×4 at 0.6856 0.8509 0.4310; neighbours 2 Mo at 1.92–2.16 Å, 1 U at 2.32 Å
O ×2 at 0.5000 0.9453 0.7500; neighbours 2 Mo at 1.97 Å, 1 U at 2.40 Å
O ×2 at 0.0000 0.9284 0.7500; neighbours 2 Mo at 1.94 Å, 1 Sr at 2.53 Å
O ×4 at 0.9027 0.8500 0.9010; neighbours 2 Mo at 1.71–2.50 Å
O ×4 at 0.8100 0.8578 0.0592; neighbours 2 Mo at 1.82–2.15 Å, 1 Sr at 2.44 Å
O ×4 at 0.6295 0.5884 0.8694; neighbours 1 Mo at 1.76 Å, 1 U at 2.37 Å
O ×4 at 0.8570 0.5885 0.6161; neighbours 1 Mo at 1.71 Å, 1 Sr at 2.47 Å
O ×4 at 0.7071 0.3041 0.7444; neighbours 1 U at 1.79 Å, 1 Sr at 2.42 Å
O ×4 at 0.5973 0.8500 0.5969; neighbours 2 Mo at 1.71–2.53 Å
Volume 325.9 Å³ per formula unit, formation energy -5109 kJ/mol

### Sr2VMoO6
Space group P4/mmm (No. 123), 10 atoms in the conventional cell
Cell: a = 5.512 Å, c = 3.898 Å
Sr ×2 at 0.5000 0.0000 0.5000; neighbours 12 O at 2.76 Å
V ×1 at 0.0000 0.0000 0.0000; neighbours 6 O at 1.95 Å
Mo ×1 at 0.5000 0.5000 0.0000; neighbours 6 O at 1.95 Å
O ×1 at 0.0000 0.0000 0.5000; neighbours 2 V at 1.95 Å, 4 Sr at 2.76 Å
O ×1 at 0.5000 0.5000 0.5000; neighbours 2 Mo at 1.95 Å, 4 Sr at 2.76 Å
O ×4 at 0.7503 0.7503 0.0000; neighbours 1 V at 1.95 Å, 1 Mo at 1.95 Å, 4 Sr at 2.76 Å
Volume 118.4 Å³ per formula unit, formation energy -2732 kJ/mol
Same arrangement of atoms: Sr2FeNbO6, Sr2MnTiO6, Sr2CoFeO6, Ba2CeZrO6

### Sr2YMo2O7
Space group C2 (No. 5), 48 atoms in the conventional cell
Cell: a = 23.322 Å, b = 5.813 Å, c = 5.348 Å, β = 98.11 °
Sr ×4 at 0.8240 0.9835 0.9184; neighbours 8 O at 2.34–3.32 Å
Sr ×4 at 0.6845 0.9804 0.7325; neighbours 7 O at 2.38–3.21 Å
Y ×2 at 0.0000 0.4628 0.5000; neighbours 8 O at 2.26–3.01 Å
Y ×2 at 0.0000 0.9815 0.0000; neighbours 8 O at 2.29–2.87 Å
Mo ×4 at 0.9257 0.5141 0.9290; neighbours 5 O at 1.81–2.11 Å
Mo ×4 at 0.5753 0.5052 0.5477; neighbours 5 O at 1.84–2.17 Å
O ×4 at 0.7503 0.2498 0.9512; neighbours 4 Sr at 2.34–2.50 Å
O ×4 at 0.9395 0.2236 0.7477; neighbours 2 Mo at 2.00–2.02 Å, 2 Y at 2.29–2.49 Å, 1 Sr at 3.28 Å
O ×4 at 0.5475 0.2524 0.3287; neighbours 2 Mo at 1.93–2.11 Å, 2 Y at 2.28–2.35 Å
O ×4 at 0.9241 0.7877 0.1619; neighbours 2 Mo at 2.00–2.02 Å, 2 Y at 2.36–3.01 Å, 2 Sr at 2.75–3.21 Å
O ×4 at 0.5711 0.8076 0.7816; neighbours 2 Mo at 1.95–2.17 Å, 2 Y at 2.26–2.87 Å, 2 Sr at 2.88–3.32 Å
O ×4 at 0.8469 0.0718 0.4034; neighbours 1 Mo at 1.84 Å, 3 Sr at 2.56–2.92 Å
O ×4 at 0.6446 0.0739 0.2499; neighbours 1 Mo at 1.81 Å, 3 Sr at 2.67–3.09 Å
Volume 179.4 Å³ per formula unit, formation energy -2775 kJ/mol

### Ta2Mo2O11
Space group R-3m (No. 166), 45 atoms in the conventional cell
Cell: a = 5.637 Å, c = 25.149 Å
Ta ×6 at 0.0000 0.0000 0.6275; neighbours 6 O at 1.90–2.04 Å
Mo ×6 at 0.3333 0.6667 0.5522; neighbours 4 O at 1.70–1.78 Å
O ×18 at 0.8387 0.1613 0.4239; neighbours 1 Mo at 1.78 Å, 1 Ta at 2.04 Å
O ×6 at 0.3333 0.6667 0.4847; neighbours 1 Mo at 1.70 Å
O ×9 at 0.3333 0.1667 0.6667; neighbours 2 Ta at 1.90 Å
Volume 230.7 Å³ per formula unit, formation energy -3548 kJ/mol